Crystal structures (computed, ±0.05 eV per atom)

NdCu
Space group Pnma (No. 62), 8 atoms in the conventional cell
Cell: a = 7.200 Å, b = 4.506 Å, c = 5.639 Å
Nd ×4 at 0.6783 0.7500 0.8685; neighbours 7 Cu at 2.94–3.06 Å, 10 Nd at 3.72–4.51 Å
Cu ×4 at 0.5353 0.7500 0.3788; neighbours 2 Cu at 2.68 Å, 7 Nd at 2.94–3.06 Å
Volume 45.7 Å³ per formula unit, formation energy −0.35 eV per formula unit

---

Nd4NiCu3
Space group Pm (No. 6), 8 atoms in the conventional cell
Cell: a = 5.587 Å, b = 4.470 Å, c = 7.203 Å, β = 90.02 °
Nd ×1 at 0.6308 0.5000 0.6749; neighbours 2 Ni at 2.92–3.01 Å, 5 Cu at 2.94–3.07 Å, 10 Nd at 3.68–4.47 Å
Nd ×1 at 0.8749 0.5000 0.1837; neighbours 1 Ni at 2.89 Å, 6 Cu at 2.95–3.06 Å, 10 Nd at 3.66–4.47 Å
Nd ×1 at 0.3604 0.0000 0.3265; neighbours 5 Cu at 2.90–3.07 Å, 2 Ni at 3.01 Å, 10 Nd at 3.66–4.47 Å
Nd ×1 at 0.1337 0.0000 0.8115; neighbours 5 Cu at 2.90–3.09 Å, 2 Ni at 2.99 Å, 10 Nd at 3.70–4.47 Å
Cu ×1 at 0.3833 0.5000 0.0356; neighbours 2 Cu at 2.65 Å, 7 Nd at 2.94–3.09 Å
Cu ×1 at 0.8717 0.0000 0.4640; neighbours 2 Ni at 2.69 Å, 7 Nd at 2.90–3.02 Å
Cu ×1 at 0.6231 0.0000 0.9677; neighbours 2 Cu at 2.65 Å, 7 Nd at 2.96–3.07 Å
Ni ×1 at 0.1220 0.5000 0.5361; neighbours 2 Cu at 2.69 Å, 7 Nd at 2.89–3.01 Å
Volume 179.9 Å³ per formula unit, formation energy −1.75 eV per formula unit

---

Sr5CuNi4Nd5O20
Space group Cm (No. 8), 70 atoms in the conventional cell
Cell: a = 12.894 Å, b = 3.777 Å, c = 18.939 Å, β = 104.68 °
Sr ×2 at 0.8751 0.5000 0.4710; neighbours 9 O at 2.41–2.80 Å
Sr ×2 at 0.8877 0.5000 0.2774; neighbours 9 O at 2.39–2.78 Å
Sr ×2 at 0.9001 0.5000 0.0895; neighbours 8 O at 2.39–2.67 Å
Sr ×2 at 0.1437 0.5000 0.9200; neighbours 10 O at 2.49–2.85 Å
Sr ×2 at 0.1403 0.5000 0.7239; neighbours 9 O at 2.42–2.80 Å
Nd ×2 at 0.3549 0.0000 0.8580; neighbours 8 O at 2.31–3.16 Å
Nd ×2 at 0.8669 0.5000 0.6663; neighbours 9 O at 2.31–2.79 Å
Nd ×2 at 0.1497 0.5000 0.5289; neighbours 9 O at 2.31–2.72 Å
Nd ×2 at 0.6704 0.0000 0.1367; neighbours 9 O at 2.29–3.08 Å
Nd ×2 at 0.1635 0.5000 0.3327; neighbours 9 O at 2.31–2.77 Å
Cu ×2 at 0.5188 0.5000 0.0018; neighbours 5 O at 1.89–2.41 Å
Ni ×2 at 0.0011 0.0000 0.7977; neighbours 6 O at 1.89–2.11 Å
Ni ×2 at 0.0074 0.0000 0.5981; neighbours 6 O at 1.88–2.18 Å
Ni ×2 at 0.0184 0.0000 0.4015; neighbours 6 O at 1.88–2.12 Å
Ni ×2 at 0.0318 0.0000 0.2047; neighbours 6 O at 1.89–2.22 Å
O ×2 at 0.9735 0.0000 0.8986; neighbours 1 Cu at 1.89 Å, 1 Ni at 2.03 Å, 2 Nd at 2.43 Å, 2 Sr at 2.85 Å
O ×2 at 0.9916 0.0000 0.6940; neighbours 2 Ni at 1.88–1.94 Å, 2 Nd at 2.45 Å, 2 Sr at 2.65 Å
O ×2 at 0.0215 0.0000 0.5016; neighbours 2 Ni at 1.88 Å, 2 Nd at 2.48 Å, 2 Sr at 2.63 Å
O ×2 at 0.0355 0.0000 0.3057; neighbours 2 Ni at 1.88–1.90 Å, 2 Nd at 2.47 Å, 2 Sr at 2.64 Å
O ×2 at 0.0502 0.0000 0.1051; neighbours 1 Cu at 1.89 Å, 1 Ni at 1.96 Å, 2 Nd at 2.42 Å, 2 Sr at 2.67 Å
O ×2 at 0.2863 0.0000 0.9685; neighbours 1 O at 1.52 Å, 3 Sr at 2.39–2.63 Å, 1 Nd at 2.47 Å
O ×2 at 0.3336 0.5000 0.7670; neighbours 1 Ni at 2.09 Å, 1 Sr at 2.42 Å, 4 Nd at 2.52–2.79 Å
O ×2 at 0.8342 0.0000 0.5697; neighbours 1 Ni at 2.16 Å, 3 Nd at 2.31–2.59 Å, 2 Sr at 2.80 Å
O ×2 at 0.8486 0.0000 0.3677; neighbours 1 Ni at 2.12 Å, 1 Nd at 2.31 Å, 4 Sr at 2.68 Å
O ×2 at 0.8539 0.0000 0.1662; neighbours 1 Ni at 2.22 Å, 1 Nd at 2.29 Å, 4 Sr at 2.54–2.78 Å
O ×2 at 0.5307 0.0000 0.0086; neighbours 2 Cu at 1.90 Å, 2 Sr at 2.49–2.55 Å, 2 Nd at 2.63–3.16 Å
O ×2 at 0.9921 0.5000 0.7951; neighbours 2 Ni at 1.89 Å, 2 Nd at 2.37–2.56 Å, 2 Sr at 2.60–2.66 Å
O ×2 at 0.0075 0.5000 0.5978; neighbours 2 Ni at 1.89 Å, 2 Nd at 2.48–2.51 Å, 2 Sr at 2.56 Å
O ×2 at 0.0288 0.5000 0.4038; neighbours 2 Ni at 1.89 Å, 2 Nd at 2.45–2.48 Å, 2 Sr at 2.61 Å
O ×2 at 0.0414 0.5000 0.2086; neighbours 2 Ni at 1.89 Å, 2 Nd at 2.40–2.47 Å, 2 Sr at 2.52–2.63 Å
O ×2 at 0.1701 0.0000 0.8233; neighbours 1 Ni at 2.11 Å, 1 Nd at 2.31 Å, 4 Sr at 2.62–2.71 Å
O ×2 at 0.1825 0.0000 0.6258; neighbours 1 Ni at 2.18 Å, 3 Nd at 2.31–2.59 Å, 2 Sr at 2.80 Å
O ×2 at 0.1821 0.0000 0.4331; neighbours 1 Ni at 2.04 Å, 1 Sr at 2.41 Å, 4 Nd at 2.65–2.72 Å
O ×2 at 0.6965 0.5000 0.2334; neighbours 1 Ni at 2.06 Å, 1 Sr at 2.39 Å, 4 Nd at 2.59–2.77 Å
O ×2 at 0.7108 0.5000 0.0182; neighbours 1 O at 1.52 Å, 1 Cu at 2.41 Å, 3 Sr at 2.47–2.64 Å, 2 Nd at 3.08 Å
Volume 446.1 Å³ per formula unit, formation energy −90.99 eV per formula unit

---

Cu2Nd4O7
Space group C2/m (No. 12), 26 atoms in the conventional cell
Cell: a = 12.537 Å, b = 3.749 Å, c = 8.417 Å, β = 109.64 °
Nd ×4 at 0.3418 0.0000 0.6819; neighbours 7 O at 2.31–2.74 Å
Nd ×4 at 0.1413 0.5000 0.8337; neighbours 7 O at 2.29–2.63 Å
Cu ×2 at 0.0000 0.0000 0.0000; neighbours 4 O at 1.87–2.40 Å
Cu ×2 at 0.5000 0.5000 0.5000; neighbours 2 O at 1.81 Å
O ×4 at 0.0105 0.0000 0.2902; neighbours 2 Cu at 1.81–2.40 Å, 4 Nd at 2.59–2.63 Å
O ×4 at 0.2758 0.0000 0.3850; neighbours 4 Nd at 2.33–2.40 Å
O ×2 at 0.5000 0.0000 0.0000; neighbours 2 Cu at 1.87 Å, 4 Nd at 2.60–2.74 Å
O ×4 at 0.2483 0.5000 0.1200; neighbours 4 Nd at 2.29–2.33 Å
Volume 186.3 Å³ per formula unit, formation energy −39.10 eV per formula unit

---

CuNdO2
Space group R-3m (No. 166), 12 atoms in the conventional cell
Cell: a = 3.705 Å, c = 16.979 Å
Nd ×3 at 0.3333 0.6667 0.1667; neighbours 6 O at 2.37 Å
Cu ×3 at 0.6667 0.3333 0.3333; neighbours 2 O at 1.81 Å
O ×6 at 0.6667 0.3333 0.2266; neighbours 1 Cu at 1.81 Å, 3 Nd at 2.37 Å
Volume 67.3 Å³ per formula unit, formation energy −10.32 eV per formula unit
Same arrangement of atoms: SrCuO2

---

Cu2Nd2O5
Space group Pbam (No. 55), 18 atoms in the conventional cell
Cell: a = 5.634 Å, b = 9.948 Å, c = 3.771 Å
Nd ×4 at 0.6539 0.8529 0.5000; neighbours 10 O at 2.41–3.25 Å
Cu ×4 at 0.6913 0.5965 0.0000; neighbours 5 O at 1.90–2.34 Å
O ×2 at 0.0000 0.5000 0.0000; neighbours 2 Cu at 1.99 Å, 4 Nd at 2.54 Å
O ×4 at 0.4034 0.7014 0.0000; neighbours 2 Cu at 1.93–2.34 Å, 4 Nd at 2.41–2.80 Å
O ×4 at 0.7255 0.6006 0.5000; neighbours 2 Cu at 1.90 Å, 4 Nd at 2.46–3.25 Å
Volume 105.7 Å³ per formula unit, formation energy −21.74 eV per formula unit